Crystal structures (calculated, ±0.05 eV per atom)

### KSrPrBiO6
Space group P4_2/nnm (No. 134), 40 atoms in the conventional cell, origin choice 2
Cell: a = 8.466 Å, c = 8.347 Å
K ×4 at 0.7500 0.7500 0.2500; neighbours 12 O at 2.82–3.25 Å
Sr ×2 at 0.7500 0.2500 0.7500; neighbours 12 O at 2.55–3.15 Å
Sr ×2 at 0.2500 0.7500 0.7500; neighbours 8 O at 2.71 Å
Pr ×4 at 0.0000 0.5000 0.5000; neighbours 6 O at 2.19 Å
Bi ×4 at 0.5000 0.0000 0.0000; neighbours 6 O at 2.08 Å
O ×8 at 0.9626 0.4626 0.7568; neighbours 1 Bi at 2.08 Å, 1 Pr at 2.19 Å, 1 Sr at 2.55 Å, 2 K at 3.03 Å
O ×16 at 0.0090 0.7562 0.5368; neighbours 1 Bi at 2.09 Å, 1 Pr at 2.19 Å, 2 Sr at 2.71–3.15 Å, 2 K at 2.82–3.25 Å
Volume 149.6 Å³ per formula unit, formation energy -22.99 eV per formula unit

---

### EuPt4Ge12
Space group Im-3 (No. 204), 34 atoms in the conventional cell
Cell: a = 8.609 Å
Eu ×2 at 0.0000 0.0000 0.0000; neighbours 12 Ge at 3.32 Å, 8 Pt at 3.73 Å
Ge ×24 at 0.6514 0.5000 0.8547; neighbours 2 Pt at 2.48 Å, 2 Ge at 2.50–2.61 Å, 1 Eu at 3.32 Å
Pt ×8 at 0.2500 0.7500 0.7500; neighbours 6 Ge at 2.48 Å, 2 Eu at 3.73 Å
Volume 319.1 Å³ per formula unit, formation energy -6.00 eV per formula unit

---

### Sm2Si2O7
Space group P-1 (No. 2), 44 atoms in the conventional cell
Cell: a = 5.381 Å, b = 8.520 Å, c = 12.834 Å, α = 90.56 °, β = 91.31 °, γ = 92.53 °
Sm ×2 at 0.2605 0.8968 0.0870; neighbours 8 O at 2.22–2.56 Å
Sm ×2 at 0.7652 0.7064 0.2645; neighbours 8 O at 2.29–3.16 Å
Sm ×2 at 0.7549 0.5966 0.5924; neighbours 8 O at 2.30–2.61 Å
Sm ×2 at 0.2317 0.8208 0.7688; neighbours 7 O at 2.29–2.75 Å
Si ×2 at 0.7809 0.4938 0.8214; neighbours 4 O at 1.61–1.63 Å
Si ×2 at 0.2110 0.7563 0.4815; neighbours 4 O at 1.61–1.66 Å
Si ×2 at 0.7089 0.7527 0.9741; neighbours 4 O at 1.60–1.66 Å
Si ×2 at 0.2877 0.0039 0.3201; neighbours 4 O at 1.61–1.64 Å
O ×2 at 0.7083 0.5754 0.9301; neighbours 2 Si at 1.61 Å
O ×2 at 0.9656 0.8509 0.9474; neighbours 1 Si at 1.63 Å, 3 Sm at 2.38–2.75 Å
O ×2 at 0.5433 0.4875 0.7407; neighbours 1 Si at 1.63 Å, 2 Sm at 2.29–2.41 Å
O ×2 at 0.4569 0.6560 0.4689; neighbours 1 Si at 1.62 Å, 3 Sm at 2.30–3.16 Å
O ×2 at 0.2448 0.9313 0.4342; neighbours 2 Si at 1.61 Å
O ×2 at 0.1128 0.7684 0.5984; neighbours 1 Si at 1.61 Å, 2 Sm at 2.30–2.37 Å
O ×2 at 0.8869 0.3228 0.8407; neighbours 1 Si at 1.61 Å, 2 Sm at 2.22–2.35 Å
O ×2 at 0.6361 0.7589 0.0945; neighbours 1 Si at 1.60 Å, 2 Sm at 2.33–2.38 Å
O ×2 at 0.0078 0.3537 0.5802; neighbours 1 Si at 1.66 Å, 3 Sm at 2.38–2.61 Å
O ×2 at 0.5114 0.1429 0.0797; neighbours 1 Si at 1.66 Å, 3 Sm at 2.37–2.52 Å
O ×2 at 0.4910 0.0800 0.7408; neighbours 1 Si at 1.63 Å, 3 Sm at 2.33–2.59 Å
O ×2 at 0.6205 0.8137 0.6794; neighbours 1 Si at 1.61 Å, 2 Sm at 2.30–2.41 Å
O ×2 at 0.9645 0.0297 0.7524; neighbours 1 Si at 1.64 Å, 3 Sm at 2.35–2.64 Å
O ×2 at 0.9961 0.4132 0.2383; neighbours 1 Si at 1.62 Å, 3 Sm at 2.29–2.86 Å
Volume 146.9 Å³ per formula unit, formation energy -39.17 eV per formula unit

---

### Na3Ni
Space group Fm-3m (No. 225), 16 atoms in the conventional cell
Cell: a = 7.257 Å
Na ×8 at 0.2500 0.7500 0.2500; neighbours 10 Na at 3.14–3.63 Å, 4 Ni at 3.14 Å
Na ×4 at 0.5000 0.0000 0.5000; neighbours 8 Na at 3.14 Å
Ni ×4 at 0.0000 0.5000 0.0000; neighbours 8 Na at 3.14 Å
Volume 95.5 Å³ per formula unit, formation energy 1.70 eV per formula unit

---

### Ta2Ni
Space group P6_3/mcm (No. 193), 12 atoms in the conventional cell
Cell: a = 4.855 Å, c = 9.244 Å
Ta ×2 at 0.0000 0.0000 0.0000; neighbours 6 Ni at 2.80 Å, 12 Ta at 2.86–3.93 Å
Ta ×6 at 0.6546 0.0000 0.2500; neighbours 10 Ta at 2.75–3.93 Å, 4 Ni at 2.81 Å
Ni ×4 at 0.3333 0.6667 0.0000; neighbours 3 Ni at 2.80 Å, 9 Ta at 2.80 Å
Volume 47.2 Å³ per formula unit, formation energy 0.33 eV per formula unit

---

### SrCrO3
Space group Ama2 (No. 40), 40 atoms in the conventional cell
Cell: a = 9.045 Å, b = 9.395 Å, c = 5.464 Å
Sr ×4 at 0.7500 0.6695 0.9983; neighbours 12 O at 2.69–2.77 Å
Sr ×4 at 0.0000 0.5000 0.4999; neighbours 12 O at 2.68–2.83 Å
Cr ×8 at 0.3869 0.6653 0.9956; neighbours 6 O at 1.84–1.93 Å, 1 Cr at 2.48 Å
O ×8 at 0.9994 0.2481 0.7582; neighbours 2 Cr at 1.84–1.93 Å, 4 Sr at 2.68–2.77 Å
O ×4 at 0.2500 0.5869 0.2267; neighbours 2 Cr at 1.92 Å, 4 Sr at 2.71–2.83 Å
O ×4 at 0.2500 0.8197 0.0049; neighbours 2 Cr at 1.91 Å, 4 Sr at 2.70–2.83 Å
O ×4 at 0.2500 0.5881 0.7614; neighbours 2 Cr at 1.92 Å, 4 Sr at 2.69–2.80 Å
O ×4 at 0.0000 0.5000 0.0012; neighbours 2 Cr at 1.86 Å, 4 Sr at 2.72–2.77 Å
Volume 58.0 Å³ per formula unit, formation energy -13.06 eV per formula unit

---

### Li4Ni3Ti2Sb3O16
Space group Cm (No. 8), 56 atoms in the conventional cell
Cell: a = 10.368 Å, b = 5.995 Å, c = 9.582 Å, β = 90.30 °
Li ×2 at 0.3333 0.0000 0.8837; neighbours 4 O at 1.91–2.11 Å
Li ×2 at 0.0298 0.0000 0.9813; neighbours 4 O at 1.76–2.35 Å
Li ×2 at 0.0063 0.0000 0.5059; neighbours 4 O at 1.78–1.97 Å
Li ×2 at 0.6758 0.0000 0.4040; neighbours 4 O at 1.91–2.05 Å
Ti ×2 at 0.3242 0.0000 0.5059; neighbours 6 O at 1.74–2.36 Å
Ti ×2 at 0.6470 0.0000 0.9733; neighbours 6 O at 1.84–2.34 Å
Ni ×2 at 0.1678 0.0000 0.2184; neighbours 6 O at 2.04–2.08 Å
Ni ×4 at 0.5818 0.7592 0.7133; neighbours 6 O at 1.98–2.20 Å
Sb ×2 at 0.8263 0.0000 0.7166; neighbours 6 O at 1.93–2.07 Å
Sb ×4 at 0.4155 0.7525 0.2156; neighbours 6 O at 1.94–2.02 Å
O ×2 at 0.4879 0.0000 0.3362; neighbours 2 Sb at 2.02 Å, 1 Li at 2.05 Å, 1 Ti at 2.36 Å
O ×2 at 0.3361 0.0000 0.1042; neighbours 2 Sb at 2.00 Å, 1 Ni at 2.06 Å, 1 Li at 2.11 Å
O ×2 at 0.9957 0.0000 0.3204; neighbours 1 Li at 1.78 Å, 2 Sb at 2.00 Å, 1 Ni at 2.04 Å
O ×2 at 0.9960 0.0000 0.8011; neighbours 1 Li at 1.76 Å, 1 Sb at 1.93 Å, 2 Ni at 1.98 Å
O ×2 at 0.8359 0.0000 0.1073; neighbours 2 Sb at 2.01 Å, 1 Ti at 2.34 Å, 1 Li at 2.35 Å
O ×2 at 0.1734 0.0000 0.5849; neighbours 1 Ti at 1.74 Å, 1 Li at 1.89 Å, 2 Ni at 2.20 Å
O ×2 at 0.6697 0.0000 0.6033; neighbours 1 Li at 1.91 Å, 1 Sb at 1.95 Å, 2 Ni at 2.01 Å
O ×2 at 0.5139 0.0000 0.8459; neighbours 1 Ti at 1.84 Å, 1 Li at 1.91 Å, 2 Ni at 2.05 Å
O ×4 at 0.4080 0.7446 0.5925; neighbours 1 Ti at 1.94 Å, 1 Li at 1.97 Å, 1 Sb at 2.07 Å, 1 Ni at 2.14 Å
O ×4 at 0.2687 0.7767 0.3410; neighbours 1 Sb at 1.95 Å, 1 Li at 2.01 Å, 1 Ni at 2.06 Å, 1 Ti at 2.15 Å
O ×4 at 0.7454 0.7783 0.8415; neighbours 1 Li at 1.94 Å, 1 Sb at 1.98 Å, 1 Ni at 2.09 Å, 1 Ti at 2.10 Å
O ×4 at 0.5707 0.7423 0.1038; neighbours 1 Li at 1.91 Å, 1 Sb at 1.94 Å, 1 Ni at 2.08 Å, 1 Ti at 2.14 Å
Volume 297.8 Å³ per formula unit, formation energy -57.31 eV per formula unit

---

### LiSbO2
Space group P2_1/c (No. 14), 32 atoms in the conventional cell
Cell: a = 4.835 Å, b = 17.699 Å, c = 5.519 Å, β = 90.07 °
Li ×4 at 0.2671 0.7868 0.5416; neighbours 4 O at 1.91–2.13 Å
Li ×4 at 0.7667 0.7865 0.8757; neighbours 4 O at 1.91–2.14 Å
Sb ×4 at 0.2563 0.4017 0.0749; neighbours 3 O at 1.88–2.00 Å
Sb ×4 at 0.2430 0.5987 0.4933; neighbours 3 O at 1.88–2.00 Å
O ×4 at 0.3340 0.3039 0.9589; neighbours 1 Sb at 1.88 Å, 3 Li at 1.91–1.95 Å
O ×4 at 0.1658 0.6964 0.3764; neighbours 1 Sb at 1.88 Å, 3 Li at 1.91–1.95 Å
O ×4 at 0.3609 0.3832 0.4206; neighbours 2 Sb at 2.00 Å, 1 Li at 2.14 Å
O ×4 at 0.1395 0.6167 0.8384; neighbours 2 Sb at 2.00 Å, 1 Li at 2.13 Å
Volume 59.0 Å³ per formula unit, formation energy -7.27 eV per formula unit

* * *

Crystal structures (±0.03 eV/atom)

### BaCuAlFeO5
Space group Cm (No. 8), 18 atoms in the conventional cell
Cell: a = 5.568 Å, b = 5.344 Å, c = 7.292 Å, β = 98.89 °
Ba ×2; neighbours 12 O at 2.70–3.44 Å
Al ×2; neighbours 4 O at 1.84 Å
Fe ×2; neighbours 5 O at 1.84–2.05 Å
Cu ×2; neighbours 5 O at 1.93–2.32 Å
O ×4; neighbours 1 Al at 1.84 Å, 2 Fe at 1.94–2.05 Å, 2 Ba at 3.15–3.44 Å
O ×4; neighbours 1 Al at 1.85 Å, 2 Cu at 1.93–1.97 Å, 2 Ba at 2.82–2.97 Å
O ×2; neighbours 1 Fe at 1.84 Å, 1 Cu at 2.32 Å, 4 Ba at 2.70–2.85 Å
Volume 107.2 Å³ per formula unit, formation energy -2.139 eV/atom

### MgCr2Fe2O8
Space group Amm2 (No. 38), 26 atoms in the conventional cell
Cell: a = 6.180 Å, b = 5.556 Å, c = 8.586 Å
Mg ×2; neighbours 4 O at 1.93–2.02 Å
Cr ×2; neighbours 4 O at 1.67–1.86 Å
Cr ×2; neighbours 4 O at 1.77 Å
Fe ×4; neighbours 6 O at 1.94–2.13 Å
O ×4; neighbours 1 Cr at 1.86 Å, 1 Mg at 2.02 Å, 2 Fe at 2.13 Å
O ×4; neighbours 1 Cr at 1.77 Å, 2 Fe at 2.02 Å
O ×4; neighbours 1 Cr at 1.67 Å, 1 Fe at 1.94 Å
O ×4; neighbours 1 Cr at 1.78 Å, 1 Mg at 1.93 Å, 1 Fe at 1.97 Å
Volume 147.4 Å³ per formula unit, formation energy -1.880 eV/atom

### LiFeSiO4
Space group Pc (No. 7), 14 atoms in the conventional cell
Cell: a = 4.937 Å, b = 5.519 Å, c = 7.725 Å, β = 128.91 °
Li ×2; neighbours 4 O at 1.91–1.97 Å
Fe ×2; neighbours 4 O at 1.87–1.89 Å
Si ×2; neighbours 4 O at 1.63 Å
O ×2; neighbours 1 Si at 1.64 Å, 1 Fe at 1.87 Å, 1 Li at 1.97 Å
O ×2; neighbours 1 Si at 1.63 Å, 1 Fe at 1.89 Å, 1 Li at 1.95 Å
O ×2; neighbours 1 Si at 1.63 Å, 1 Fe at 1.89 Å, 1 Li at 1.91 Å
O ×2; neighbours 1 Si at 1.63 Å, 1 Fe at 1.87 Å, 1 Li at 1.96 Å
Volume 81.9 Å³ per formula unit, formation energy -2.430 eV/atom

### Na2MgPr2Ti2O8
Space group P-4m2 (No. 115), 15 atoms in the conventional cell
Cell: a = 3.619 Å, c = 17.019 Å
Na ×2; neighbours 5 O at 2.29–2.57 Å
Pr ×2; neighbours 8 O at 2.47–2.60 Å
Mg ×1
Ti ×2; neighbours 6 O at 1.76–2.69 Å
O ×2; neighbours 2 Ti at 1.89 Å, 2 Pr at 2.47 Å
O ×2; neighbours 2 Ti at 1.89 Å, 2 Pr at 2.47 Å
O ×2; neighbours 4 Pr at 2.60 Å, 1 Ti at 2.69 Å
O ×2; neighbours 1 Ti at 1.76 Å, 5 Na at 2.29–2.57 Å
Volume 222.9 Å³ per formula unit, formation energy -2.830 eV/atom